Crystal structures (calculated, ±0.7 kcal/mol per atom)

CoHf3F6
Space group P1 (No. 1), 10 atoms in the conventional cell
Cell: a = 4.993 Å, b = 5.035 Å, c = 6.174 Å, α = 79.42 °, β = 83.19 °, γ = 84.48 °
Hf ×1 at 0.9065 0.9773 0.4319; neighbours 6 F at 1.97–2.16 Å
Hf ×1 at 0.9874 0.5499 0.0449; neighbours 3 F at 2.05–2.13 Å
Hf ×1 at 0.5159 0.0761 0.0127; neighbours 2 F at 1.99–2.09 Å
Co ×1 at 0.0359 0.0916 0.9643; neighbours 1 F at 2.08 Å
F ×1 at 0.5311 0.9129 0.3484; neighbours 2 Hf at 2.07–2.09 Å
F ×1 at 0.6055 0.0803 0.6900; neighbours 2 Hf at 1.99–2.16 Å
F ×1 at 0.1181 0.6359 0.3380; neighbours 2 Hf at 2.07–2.12 Å
F ×1 at 0.1124 0.1378 0.6208; neighbours 1 Hf at 1.97 Å, 1 Co at 2.08 Å
F ×1 at 0.7448 0.3765 0.3344; neighbours 2 Hf at 2.10–2.13 Å
F ×1 at 0.9423 0.6618 0.7145; neighbours 2 Hf at 2.05–2.15 Å
Volume 151.1 Å³ per formula unit, formation energy -585 kcal/mol

NaBiW2O8
Space group I-4 (No. 82), 24 atoms in the conventional cell
Cell: a = 5.247 Å, c = 11.332 Å
Na ×2 at 0.5000 0.5000 0.5000; neighbours 8 O at 2.46–2.49 Å
Bi ×2 at 0.0000 0.5000 0.2500; neighbours 8 O at 2.43–2.45 Å
W ×2 at 0.5000 0.5000 0.0000; neighbours 4 O at 1.79 Å
W ×2 at 0.5000 0.0000 0.2500; neighbours 4 O at 1.79 Å
O ×8 at 0.7383 0.3482 0.0882; neighbours 1 W at 1.79 Å, 1 Bi at 2.43 Å, 1 Na at 2.49 Å
O ×8 at 0.6581 0.2406 0.3346; neighbours 1 W at 1.79 Å, 1 Bi at 2.45 Å, 1 Na at 2.46 Å
Volume 156.0 Å³ per formula unit, formation energy -569 kcal/mol
Same arrangement of atoms: LiCeMo2O8, AgCr2BiO8, PbThV2O8, NaYMo2O8